# Crystal structure (calculated, from a machine-learned potential, ±3 kJ/mol per atom)

### K3W12PO40
Space group Pn-3m (No. 224), 112 atoms in the conventional cell, origin choice 2
Cell: a = 11.538 Å
K ×6 at 0.7500 0.7500 0.2500; neighbours 12 O at 2.94–3.23 Å
P ×2 at 0.7500 0.7500 0.7500; neighbours 4 O at 1.53 Å
W ×24 at 0.4680 0.4680 0.2585; neighbours 6 O at 1.70–2.44 Å
O ×24 at 0.5704 0.2686 0.9296; neighbours 1 W at 1.70 Å, 1 K at 2.94 Å
O ×24 at 0.3770 0.9607 0.1230; neighbours 2 W at 1.91 Å, 1 K at 3.19 Å
O ×24 at 0.6518 0.4931 0.8482; neighbours 2 W at 1.90 Å, 1 K at 3.23 Å
O ×8 at 0.6735 0.8265 0.8265; neighbours 1 P at 1.53 Å, 3 W at 2.44 Å
Volume 768.0 Å³ per formula unit, formation energy -12287 kJ/mol